Lowest-energy products of mixtures of solids, 0 K (calculated, from a machine-learned potential)

YF3 + PF5: no products of lower energy found
XeF6 + SmF3: no products of lower energy found
OsO2 + 2 Ca ⟶ Os + 2 CaO   -10.21 ± 0.1 eV